## Relaxed crystal structures (calculated, from a machine-learned potential, ±1.2 kcal/mol per atom)

### Mn5H8SO12
Space group P1 (No. 1), 52 atoms in the conventional cell
Cell: a = 7.386 Å, b = 8.399 Å, c = 8.914 Å, α = 102.37 °, β = 108.10 °, γ = 92.89 °
Mn ×1 at 0.9706 0.1715 0.5290
Mn ×1 at 0.7270 0.9415 0.7690
Mn ×1 at 0.0076 0.4361 0.3121
Mn ×1 at 0.0053 0.6686 0.0473
Mn ×1 at 0.3163 0.9514 0.8837
Mn ×1 at 0.0300 0.8251 0.4630
Mn ×1 at 0.9930 0.3273 0.9610
Mn ×1 at 0.2755 0.0554 0.2376
Mn ×1 at 0.6752 0.0545 0.1170
Mn ×1 at 0.9990 0.5695 0.6912
H ×1 at 0.3636 0.0626 0.7815
H ×1 at 0.7053 0.6449 0.7788
H ×1 at 0.4548 0.6136 0.0313
H ×1 at 0.6839 0.2864 0.3285
H ×1 at 0.4798 0.3256 0.9811
H ×1 at 0.3163 0.7211 0.6731
H ×1 at 0.0559 0.8969 0.9638
H ×1 at 0.5254 0.6760 0.0254
H ×1 at 0.8661 0.9523 0.4932
H ×1 at 0.1437 0.0189 0.5059
H ×1 at 0.9393 0.0944 0.0438
H ×1 at 0.5223 0.3748 0.9378
H ×1 at 0.2926 0.3640 0.2456
H ×1 at 0.6308 0.9449 0.2213
H ×1 at 0.2613 0.4009 0.5763
H ×1 at 0.7419 0.5950 0.3784
S ×1 at 0.4195 0.7218 0.4026
S ×1 at 0.5905 0.2814 0.5985
O ×1 at 0.5623 0.8986 0.9235
O ×1 at 0.0552 0.0158 0.8093
O ×1 at 0.1638 0.8517 0.0266
O ×1 at 0.2066 0.7651 0.6971
O ×1 at 0.9392 0.9871 0.1960
O ×1 at 0.8297 0.7106 0.8147
O ×1 at 0.9292 0.8164 0.2067
O ×1 at 0.7901 0.2406 0.2998
O ×1 at 0.4217 0.8655 0.3354
O ×1 at 0.8817 0.6030 0.4288
O ×1 at 0.4278 0.1076 0.0788
O ×1 at 0.5233 0.7669 0.5784
O ×1 at 0.7921 0.3428 0.6143
O ×1 at 0.1209 0.3908 0.5305
O ×1 at 0.9077 0.4858 0.1079
O ×1 at 0.5996 0.1393 0.6693
O ×1 at 0.4906 0.5832 0.3207
O ×1 at 0.2128 0.6688 0.3826
O ×1 at 0.0965 0.5089 0.9181
O ×1 at 0.1668 0.2998 0.2110
O ×1 at 0.0600 0.1850 0.7921
O ×1 at 0.5089 0.4147 0.6771
O ×1 at 0.4836 0.2300 0.4226
O ×1 at 0.8374 0.1457 0.9810
Volume 254.6 Å³ per formula unit, formation energy -742 kcal/mol

### MnH8SO8
Space group P2_1/c (No. 14), 72 atoms in the conventional cell
Cell: a = 5.895 Å, b = 13.716 Å, c = 9.882 Å, β = 126.26 °
Mn ×4 at 0.6484 0.6019 0.7150
H ×4 at 0.6323 0.8083 0.7239
H ×4 at 0.4574 0.7651 0.7823
H ×4 at 0.1389 0.5993 0.0566
H ×4 at 0.1647 0.6844 0.9605
H ×4 at 0.9106 0.6015 0.5501
H ×4 at 0.9752 0.6961 0.6543
H ×4 at 0.3678 0.5189 0.8321
H ×4 at 0.5990 0.5862 0.9777
S ×4 at 0.1171 0.6094 0.3203
O ×4 at 0.5261 0.7513 0.7159
O ×4 at 0.0663 0.6243 0.9457
O ×4 at 0.8303 0.6476 0.5849
O ×4 at 0.4853 0.5759 0.8572
O ×4 at 0.1815 0.7128 0.3221
O ×4 at 0.8085 0.5946 0.2088
O ×4 at 0.2256 0.5749 0.4901
O ×4 at 0.2477 0.5519 0.2561
Volume 161.1 Å³ per formula unit, formation energy -575 kcal/mol

### MnH10SeO9
Space group P-1 (No. 2), 42 atoms in the conventional cell
Cell: a = 6.244 Å, b = 6.377 Å, c = 10.740 Å, α = 75.86 °, β = 81.79 °, γ = 70.49 °
Mn ×1 at 0.0000 0.0000 0.0000
Mn ×1 at 0.0000 0.5000 0.5000
H ×2 at 0.7432 0.8846 0.8571
H ×2 at 0.7716 0.7054 0.9885
H ×2 at 0.8775 0.3475 0.7912
H ×2 at 0.6464 0.3492 0.8689
H ×2 at 0.5539 0.5990 0.6097
H ×2 at 0.6395 0.3293 0.6317
H ×2 at 0.0993 0.8203 0.5975
H ×2 at 0.8328 0.8764 0.6206
H ×2 at 0.2949 0.6092 0.8686
H ×2 at 0.2642 0.4382 0.7977
Se ×2 at 0.3536 0.0261 0.7111
O ×2 at 0.2867 0.9080 0.8586
O ×2 at 0.1717 0.2834 0.6751
O ×2 at 0.3502 0.8689 0.6130
O ×2 at 0.6081 0.0504 0.7061
O ×2 at 0.8444 0.8044 0.9261
O ×2 at 0.8096 0.3115 0.8772
O ×2 at 0.6853 0.4660 0.6012
O ×2 at 0.9709 0.7703 0.5898
O ×2 at 0.3412 0.4479 0.8673
Volume 195.0 Å³ per formula unit, formation energy -577 kcal/mol

### Mn2H4SiO6
Space group Pca2_1 (No. 29), 52 atoms in the conventional cell
Cell: a = 12.647 Å, b = 7.199 Å, c = 5.322 Å
Mn ×4 at 0.3116 0.6793 0.0013
Mn ×4 at 0.5417 0.3310 0.9784
Si ×4 at 0.6855 0.7111 0.1856
H ×4 at 0.6178 0.6119 0.7460
H ×4 at 0.8171 0.0441 0.3506
H ×4 at 0.5644 0.0225 0.3010
H ×4 at 0.5000 0.1668 0.4733
O ×4 at 0.6821 0.4873 0.1723
O ×4 at 0.5748 0.5156 0.6725
O ×4 at 0.8226 0.1779 0.3479
O ×4 at 0.5527 0.1580 0.3346
O ×4 at 0.5728 0.8065 0.2320
O ×4 at 0.7305 0.7808 0.9064
Volume 121.1 Å³ per formula unit, formation energy -578 kcal/mol